Relaxed crystal structures (computed, machine-learned potential, ±0.05 eV per atom)

LaPd2Si2
Space group I4/mmm (No. 139), 10 atoms in the conventional cell
Cell: a = 4.247 Å, c = 9.922 Å
La ×2; neighbours 10 Si at 3.24–3.76 Å, 8 Pd at 3.27 Å, 4 La at 4.25 Å
Si ×4; neighbours 1 Si at 2.41 Å, 4 Pd at 2.48 Å, 5 La at 3.24–3.76 Å
Pd ×4; neighbours 4 Si at 2.48 Å, 4 Pd at 3.00 Å, 4 La at 3.27 Å
Volume 89.5 Å³ per formula unit, formation energy -4.78 eV per formula unit
Same arrangement of atoms: UFe2P2, GdPt2Si2, LuNi2Si2, YbOs2Si2

SrPt2Si2
Space group I4/mmm (No. 139), 10 atoms in the conventional cell
Cell: a = 4.290 Å, c = 10.087 Å
Sr ×2; neighbours 8 Si at 3.31 Å, 10 Pt at 3.34–3.64 Å, 4 Sr at 4.29 Å
Si ×4; neighbours 4 Pt at 2.42 Å, 4 Sr at 3.31 Å
Pt ×4; neighbours 4 Si at 2.42 Å, 1 Pt at 2.80 Å, 5 Sr at 3.34–3.64 Å
Volume 92.8 Å³ per formula unit, formation energy -3.99 eV per formula unit
Same arrangement of atoms: DyPt2Si2

Dy5Ir3
Space group P4/ncc (No. 130), 32 atoms in the conventional cell
Cell: a = 10.820 Å, c = 6.224 Å
Dy ×16; neighbours 5 Ir at 2.87–3.10 Å, 10 Dy at 3.38–4.02 Å
Dy ×4; neighbours 4 Ir at 2.83 Å, 10 Dy at 3.11–4.02 Å
Ir ×8; neighbours 8 Dy at 2.83–3.10 Å
Ir ×4; neighbours 8 Dy at 2.89–2.92 Å, 2 Ir at 3.11 Å
Volume 182.2 Å³ per formula unit, formation energy -6.11 eV per formula unit
Same arrangement of atoms: Sm5Ir3, Y5Ir3, Tb5Ir3, Tm5Ir3

NaRhS2O8
Space group C2/m (No. 12), 24 atoms in the conventional cell
Cell: a = 7.843 Å, b = 5.136 Å, c = 7.027 Å, β = 92.40 °
Na ×2; neighbours 6 O at 2.36–2.45 Å
Rh ×2; neighbours 6 O at 2.00–2.02 Å
S ×4; neighbours 4 O at 1.43–1.50 Å
O ×4; neighbours 1 S at 1.43 Å, 1 Na at 2.36 Å
O ×8; neighbours 1 S at 1.50 Å, 1 Rh at 2.02 Å, 1 Na at 2.45 Å
O ×4; neighbours 1 S at 1.47 Å, 1 Rh at 2.00 Å
Volume 141.4 Å³ per formula unit, formation energy -18.38 eV per formula unit

Sr2PtAu
Space group Amm2 (No. 38), 8 atoms in the conventional cell
Cell: a = 4.549 Å, b = 4.231 Å, c = 11.281 Å
Sr ×2; neighbours 4 Au at 3.19 Å, 3 Pt at 3.21 Å, 10 Sr at 3.89–4.55 Å
Sr ×2; neighbours 4 Pt at 3.19 Å, 3 Au at 3.21–3.23 Å, 10 Sr at 3.89–4.55 Å
Pt ×2; neighbours 2 Au at 2.83 Å, 7 Sr at 3.19–3.22 Å
Au ×2; neighbours 2 Pt at 2.83 Å, 7 Sr at 3.19–3.23 Å
Volume 108.6 Å³ per formula unit, formation energy -2.75 eV per formula unit

HoFe2B2
Space group I4/mmm (No. 139), 10 atoms in the conventional cell
Cell: a = 3.490 Å, c = 9.395 Å
Ho ×2; neighbours 8 B at 2.68 Å, 8 Fe at 2.93 Å, 4 Ho at 3.49 Å
Fe ×4; neighbours 4 B at 2.18 Å, 8 Fe at 2.47–3.49 Å, 4 Ho at 2.93 Å
B ×4; neighbours 4 Fe at 2.18 Å, 4 Ho at 2.68 Å
Volume 57.2 Å³ per formula unit, formation energy -1.94 eV per formula unit

K14Fe4O13
Space group P2_1/c (No. 14), 62 atoms in the conventional cell
Cell: a = 6.647 Å, b = 29.415 Å, c = 6.656 Å, β = 119.13 °
K ×4; neighbours 6 O at 2.65–3.53 Å
K ×4; neighbours 5 O at 2.63–2.96 Å
K ×4; neighbours 5 O at 2.63–2.87 Å
K ×4; neighbours 5 O at 2.63–2.84 Å
K ×4; neighbours 6 O at 2.71–3.53 Å
K ×4; neighbours 6 O at 2.60–3.21 Å
K ×4; neighbours 4 O at 2.54–2.68 Å
Fe ×4; neighbours 4 O at 1.87–1.94 Å
Fe ×4; neighbours 4 O at 1.86–1.91 Å
O ×2; neighbours 2 Fe at 1.91 Å, 4 K at 2.66–2.76 Å
O ×4; neighbours 1 Fe at 1.88 Å, 5 K at 2.54–2.85 Å
O ×4; neighbours 1 Fe at 1.86 Å, 7 K at 2.64–3.51 Å
O ×4; neighbours 1 Fe at 1.87 Å, 6 K at 2.59–3.53 Å
O ×4; neighbours 1 Fe at 1.88 Å, 6 K at 2.63–3.17 Å
O ×4; neighbours 1 Fe at 1.86 Å, 7 K at 2.63–3.53 Å
O ×4; neighbours 2 Fe at 1.90–1.94 Å, 4 K at 2.65–3.00 Å
Volume 568.4 Å³ per formula unit, formation energy -50.57 eV per formula unit

Na6MgCl8
Space group Fm-3m (No. 225), 60 atoms in the conventional cell
Cell: a = 11.094 Å
Na ×24; neighbours 6 Cl at 2.77 Å
Mg ×4; neighbours 6 Cl at 2.51 Å
Cl ×8; neighbours 6 Na at 2.77 Å
Cl ×24; neighbours 1 Mg at 2.51 Å, 4 Na at 2.79 Å
Volume 341.4 Å³ per formula unit, formation energy -32.39 eV per formula unit
Same arrangement of atoms: Ni6MnO8, Na6CdCl8, Na6MnCl8, Li6NiCl8